# Mg14WCu polymorphs (calculated, machine-learned potential, ±10 kJ/mol)

A) Pm, 331.0 Å³ per formula unit, energy above the lowest 10.2 kJ/mol
   Mg: 8 to 12 Mg at 2.91–3.32 Å, 0 to 2 W at 2.85–3.19 Å, 0 to 2 Cu at 2.83–3.31 Å
   Cu: 2 W at 2.74–3.54 Å, 10 Mg at 2.83–3.31 Å
   W: 2 Cu at 2.74–3.54 Å, 10 Mg at 2.85–3.19 Å

B) P-6m2, 327.0 Å³ per formula unit, energy above the lowest 0.0 kJ/mol
   Mg: 10 to 12 Mg at 2.94–3.26 Å, 0 to 2 Cu at 3.00–3.10 Å, 0 to 2 W at 2.98–3.10 Å
   Cu: 12 Mg at 3.00–3.10 Å
   W: 12 Mg at 2.98–3.10 Å


# Mg14WFe polymorphs

A) P-6m2, 327.4 Å³ per formula unit, energy above the lowest 41.9 kJ/mol
   Mg: 10 to 12 Mg at 2.93–3.26 Å, 0 to 2 Fe at 3.00–3.10 Å, 0 to 2 W at 2.98–3.10 Å
   Fe: 12 Mg at 3.00–3.10 Å
   W: 12 Mg at 2.98–3.10 Å
B) Pm, 332.4 Å³ per formula unit, energy above the lowest 0.0 kJ/mol
   Mg: 8 to 12 Mg at 2.89–3.37 Å, 0 to 2 Fe at 2.81–3.39 Å, 0 to 2 W at 2.84–3.24 Å
   Fe: 2 W at 2.43–3.79 Å, 10 Mg at 2.81–3.39 Å
   W: 2 Fe at 2.43–3.79 Å, 10 Mg at 2.84–3.24 Å


# Mg14WGa polymorphs (±7 meV/atom)

A) Amm2, 333.5 Å³ per formula unit, relative energy 8 meV/atom; a = 10.137 Å, b = 6.099 Å, c = 10.788 Å
   Mg: 8 to 12 Mg at 2.99–3.23 Å, 0 to 2 Ga at 2.99–3.15 Å, 0 to 2 W at 2.95–3.13 Å
   Ga: 10 Mg at 2.99–3.15 Å, 2 W at 3.05 Å
   W: 10 Mg at 2.95–3.13 Å, 2 Ga at 3.05 Å

B) P-6m2, 332.7 Å³ per formula unit, relative energy 0 meV/atom; a = 6.210 Å, c = 9.963 Å
   Mg: 10 to 12 Mg at 2.97–3.24 Å, 0 to 2 W at 2.98–3.11 Å, 0 to 2 Ga at 3.06–3.11 Å
   Ga: 12 Mg at 3.06–3.11 Å
   W: 12 Mg at 2.98–3.11 Å